## Crystal structures of MgPtZn2 (computed, ±3 kJ/mol)

A) Pmmm, 60.5 Å³ per formula unit, energy above the lowest 32.1 kJ/mol; a = 2.921 Å, b = 3.758 Å, c = 5.512 Å
   Mg (0.500, 0.000, 0.500): 2 Pt at 2.76 Å, 8 Zn at 2.79 Å, 2 Mg at 2.92 Å
   Zn (0.000, 0.500, 0.235): 4 Zn at 2.59–2.92 Å, 4 Pt at 2.71 Å, 4 Mg at 2.79 Å
   Pt (0.500, 0.000, 0.000): 8 Zn at 2.71 Å, 2 Mg at 2.76 Å, 2 Pt at 2.92 Å

B) Fm-3m, 59.0 Å³ per formula unit, energy above the lowest 0.0 kJ/mol; a = 6.181 Å
   Mg (0.500, 0.500, 0.500): 8 Zn at 2.68 Å, 6 Pt at 3.09 Å
   Zn (0.750, 0.750, 0.250): 4 Pt at 2.68 Å, 4 Mg at 2.68 Å
   Pt (0.500, 0.000, 0.500): 8 Zn at 2.68 Å, 6 Mg at 3.09 Å

## Crystal structures of MgRe2O8 (±7 meV/atom)

1) P-3m1, 174.8 Å³ per formula unit, energy above the lowest 0 meV/atom
   Mg: 6 O at 2.05 Å
   Re: 4 O at 1.71–1.73 Å
   O: 1 Re at 1.71–1.73 Å, 0 to 1 Mg at 2.05 Å
2) P31m, 147.0 Å³ per formula unit, energy above the lowest 17 meV/atom
   Mg: 6 O at 2.08–2.10 Å
   Re: 4 O at 1.70–1.74 Å
   O: 1 Re at 1.70–1.74 Å, 0 to 1 Mg at 2.08–2.10 Å
3) P-3m1, 175.2 Å³ per formula unit, energy above the lowest 0 meV/atom
   Mg: 6 O at 2.05 Å
   Re: 4 O at 1.71–1.73 Å
   O: 1 Re at 1.71–1.73 Å, 0 to 1 Mg at 2.05 Å

## Crystal structures of MgRh2Sb2O8

a) Cm, 167.9 Å³ per formula unit, energy above the lowest 138 meV/atom
   Mg: 4 O at 1.91–2.07 Å
   Sb: 5 to 6 O at 1.94–2.19 Å
   Rh: 5 to 6 O at 1.99–2.55 Å
   O: 0 to 1 Mg at 1.91–2.07 Å, 1 to 2 Sb at 1.94–2.19 Å, 1 to 2 Rh at 1.99–2.55 Å
b) P1, 151.7 Å³ per formula unit, energy above the lowest 0 meV/atom
   Mg: 6 O at 1.99–2.09 Å
   Sb: 4 to 6 O at 1.96–2.36 Å
   Rh: 6 O at 2.00–2.33 Å
   O: 1 to 2 Sb at 1.96–2.36 Å, 0 to 1 Mg at 1.99–2.09 Å, 1 to 2 Rh at 2.00–2.33 Å
c) Cm, 154.9 Å³ per formula unit, energy above the lowest 126 meV/atom
   Mg: 4 O at 1.90–2.11 Å
   Sb: 4 to 6 O at 1.93–2.42 Å
   Rh: 6 O at 1.96–2.56 Å
   O: 0 to 2 Sb at 1.93–2.42 Å, 0 to 1 Mg at 1.90–2.11 Å, 1 to 2 Rh at 1.96–2.56 Å